# Relaxed crystal structures (calculated, ±5 kJ/mol per atom)

KNiFeP2O8
Space group P2_1/c (No. 14), 52 atoms in the conventional cell
Cell: a = 5.080 Å, b = 14.425 Å, c = 9.173 Å, β = 104.86 °
K ×4 at 0.6798 0.3228 0.8164; neighbours 10 O at 2.72–3.43 Å
Fe ×4 at 0.2715 0.1291 0.6169; neighbours 5 O at 1.89–2.01 Å
Ni ×4 at 0.7422 0.0451 0.9603; neighbours 6 O at 2.01–2.17 Å
P ×4 at 0.2441 0.1717 0.9640; neighbours 4 O at 1.52–1.55 Å
P ×4 at 0.8077 0.0062 0.6790; neighbours 4 O at 1.52–1.57 Å
O ×4 at 0.3858 0.2445 0.5559; neighbours 1 P at 1.54 Å, 1 Fe at 1.89 Å, 2 K at 2.72–3.11 Å
O ×4 at 0.2634 0.1886 0.8026; neighbours 1 P at 1.53 Å, 1 Fe at 1.92 Å, 1 K at 2.85 Å
O ×4 at 0.4174 0.0860 0.0328; neighbours 1 P at 1.55 Å, 2 Ni at 2.02–2.06 Å, 1 K at 2.92 Å
O ×4 at 0.9493 0.1649 0.9713; neighbours 1 P at 1.52 Å, 1 Ni at 2.01 Å, 1 K at 2.84 Å
O ×4 at 0.0074 0.9885 0.8312; neighbours 1 P at 1.52 Å, 2 Ni at 2.06–2.17 Å, 1 K at 3.34 Å
O ×4 at 0.5543 0.0471 0.7243; neighbours 1 P at 1.57 Å, 1 Fe at 1.93 Å, 1 Ni at 2.13 Å, 1 K at 3.43 Å
O ×4 at 0.9111 0.0787 0.5849; neighbours 1 P at 1.53 Å, 1 Fe at 1.92 Å, 1 K at 2.82 Å
O ×4 at 0.7268 0.9177 0.5888; neighbours 1 P at 1.52 Å, 1 Fe at 2.01 Å, 2 K at 2.80–3.22 Å
Volume 162.4 Å³ per formula unit, formation energy -2843 kJ/mol

CH4N4O3
Space group P2_1/c (No. 14), 96 atoms in the conventional cell
Cell: a = 10.872 Å, b = 7.642 Å, c = 13.338 Å, β = 125.52 °
H ×4 at 0.3558 0.2628 0.8576; neighbours 1 N at 1.01 Å
H ×4 at 0.7166 0.2771 0.9297; neighbours 1 N at 1.01 Å
H ×4 at 0.6498 0.3830 0.0553; neighbours 1 N at 1.02 Å
H ×4 at 0.6625 0.1686 0.0720; neighbours 1 N at 1.01 Å
H ×4 at 0.4058 0.2319 0.6205; neighbours 1 N at 1.01 Å
H ×4 at 0.6017 0.2166 0.7232; neighbours 1 N at 1.01 Å
H ×4 at 0.1621 0.3591 0.6491; neighbours 1 N at 1.02 Å
H ×4 at 0.1655 0.1446 0.6582; neighbours 1 N at 1.02 Å
C ×4 at 0.0461 0.2359 0.8736; neighbours 3 N at 1.40–1.42 Å
C ×4 at 0.4905 0.2544 0.8001; neighbours 3 N at 1.32 Å
N ×4 at 0.3576 0.2616 0.7825; neighbours 1 H at 1.01 Å, 1 C at 1.32 Å, 1 N at 1.40 Å
N ×4 at 0.6014 0.2675 0.0126; neighbours 2 H at 1.01 Å, 1 N at 1.40 Å
N ×4 at 0.2246 0.2512 0.6627; neighbours 2 H at 1.02 Å, 1 N at 1.40 Å
N ×4 at 0.6160 0.2515 0.9152; neighbours 1 H at 1.01 Å, 1 C at 1.34 Å, 1 N at 1.40 Å
N ×4 at 0.1331 0.3871 0.9045; neighbours 2 O at 1.23–1.25 Å, 1 C at 1.40 Å
N ×4 at 0.1111 0.0693 0.8852; neighbours 2 O at 1.23 Å, 1 C at 1.42 Å
N ×4 at 0.9004 0.2420 0.8450; neighbours 2 O at 1.23 Å, 1 C at 1.40 Å
N ×4 at 0.5014 0.2515 0.7057; neighbours 2 H at 1.01 Å, 1 C at 1.33 Å
O ×4 at 0.0731 0.5315 0.8837; neighbours 1 N at 1.23 Å
O ×4 at 0.0698 0.9445 0.9171; neighbours 1 N at 1.23 Å
O ×4 at 0.2064 0.0569 0.8636; neighbours 1 N at 1.23 Å
O ×4 at 0.8128 0.1194 0.7840; neighbours 1 N at 1.24 Å
O ×4 at 0.2707 0.3704 0.9523; neighbours 1 N at 1.25 Å
O ×4 at 0.8615 0.3669 0.8790; neighbours 1 N at 1.23 Å
Volume 112.7 Å³ per formula unit, formation energy -90 kJ/mol

LiBiP4O12
Space group P2_1/c (No. 14), 72 atoms in the conventional cell
Cell: a = 7.229 Å, b = 8.696 Å, c = 16.606 Å, β = 112.19 °
Li ×4 at 0.6761 0.0906 0.0385; neighbours 3 O at 1.91–2.00 Å
Bi ×4 at 0.8333 0.8612 0.3612; neighbours 7 O at 2.24–2.59 Å
P ×4 at 0.5607 0.5120 0.3025; neighbours 4 O at 1.48–1.59 Å
P ×4 at 0.2530 0.2552 0.9449; neighbours 4 O at 1.48–1.61 Å
P ×4 at 0.8424 0.2750 0.4211; neighbours 4 O at 1.48–1.60 Å
P ×4 at 0.8246 0.5709 0.2145; neighbours 4 O at 1.47–1.59 Å
O ×4 at 0.5720 0.8234 0.8275; neighbours 1 P at 1.48 Å, 1 Bi at 2.38 Å
O ×4 at 0.8834 0.2818 0.5166; neighbours 1 P at 1.50 Å, 1 Li at 2.00 Å, 1 Bi at 2.59 Å
O ×4 at 0.0651 0.3386 0.7055; neighbours 1 P at 1.49 Å, 1 Bi at 2.32 Å
O ×4 at 0.3968 0.1271 0.9795; neighbours 1 P at 1.48 Å, 2 Li at 1.91–1.96 Å
O ×4 at 0.7063 0.6818 0.1367; neighbours 2 P at 1.58 Å
O ×4 at 0.3546 0.5174 0.7718; neighbours 2 P at 1.59 Å
O ×4 at 0.0361 0.3238 0.4023; neighbours 2 P at 1.60 Å
O ×4 at 0.2452 0.8656 0.6286; neighbours 1 P at 1.48 Å, 1 Bi at 2.46 Å
O ×4 at 0.2900 0.5762 0.6152; neighbours 2 P at 1.58 Å
O ×4 at 0.0655 0.9562 0.3156; neighbours 1 P at 1.47 Å, 1 Bi at 2.24 Å
O ×4 at 0.3627 0.0660 0.7737; neighbours 1 P at 1.49 Å, 1 Bi at 2.24 Å
O ×4 at 0.2403 0.1174 0.5018; neighbours 1 P at 1.48 Å, 1 Bi at 2.53 Å
Volume 241.6 Å³ per formula unit, formation energy -3992 kJ/mol

Ni3Ga4
Space group Ia-3d (No. 230), 112 atoms in the conventional cell
Cell: a = 11.368 Å
Ga ×16 at 0.2500 0.7500 0.7500; neighbours 6 Ni at 2.46 Å, 6 Ga at 2.85 Å
Ga ×48 at 0.7500 0.2618 0.0000; neighbours 6 Ni at 2.44–2.55 Å, 5 Ga at 2.57–2.85 Å
Ni ×48 at 0.6174 0.8750 0.8674; neighbours 8 Ga at 2.44–2.55 Å, 4 Ni at 2.76 Å
Volume 91.8 Å³ per formula unit, formation energy -312 kJ/mol
Same arrangement of atoms: Ni3Al4

LiSr2LaTaO6
Space group P1 (No. 1), 11 atoms in the conventional cell
Cell: a = 5.629 Å, b = 5.808 Å, c = 6.414 Å, α = 64.30 °, β = 64.79 °, γ = 62.10 °
Sr ×1 at 0.7296 0.7024 0.8444; neighbours 8 O at 2.45–3.32 Å
Sr ×1 at 0.1864 0.2162 0.4048; neighbours 6 O at 2.46–2.61 Å
Li ×1 at 0.3881 0.2316 0.9345; neighbours 3 O at 1.85–1.93 Å
La ×1 at 0.5024 0.5415 0.4587; neighbours 6 O at 2.41–2.52 Å
Ta ×1 at 0.9997 0.0127 0.9847; neighbours 6 O at 1.97–2.10 Å
O ×1 at 0.2739 0.9240 0.1602; neighbours 1 Li at 1.93 Å, 1 Ta at 2.04 Å, 1 La at 2.45 Å, 2 Sr at 2.54–2.66 Å
O ×1 at 0.7584 0.1691 0.7510; neighbours 1 Li at 1.85 Å, 1 Ta at 2.08 Å, 1 La at 2.48 Å, 3 Sr at 2.52–3.32 Å
O ×1 at 0.3009 0.7957 0.7431; neighbours 1 Ta at 2.08 Å, 1 La at 2.41 Å, 3 Sr at 2.49–3.26 Å
O ×1 at 0.6803 0.2599 0.1806; neighbours 1 Ta at 2.02 Å, 1 La at 2.52 Å, 2 Sr at 2.58–2.61 Å
O ×1 at 0.1611 0.3247 0.7466; neighbours 1 Li at 1.87 Å, 1 Ta at 2.10 Å, 1 La at 2.43 Å, 2 Sr at 2.45 Å
O ×1 at 0.8943 0.6867 0.1872; neighbours 1 Ta at 1.97 Å, 1 La at 2.41 Å, 2 Sr at 2.56–2.68 Å
Volume 160.3 Å³ per formula unit, formation energy -3088 kJ/mol

Sr4Ca4Mn7FeO20
Space group P1 (No. 1), 144 atoms in the conventional cell
Cell: a = 10.704 Å, b = 10.767 Å, c = 17.632 Å, α = 72.26 °, β = 72.41 °, γ = 89.99 °
Sr: neighbours 9 O at 2.41–2.98 Å
Ca: neighbours 9 O at 2.29–3.10 Å
Mn: neighbours 4 to 6 O at 1.82–2.38 Å
Fe: neighbours 6 O at 1.89–2.21 Å
O: neighbours 0 to 2 Mn at 1.82–2.38 Å, 0 to 4 Ca at 2.29–3.10 Å, 0 to 4 Sr at 2.41–2.98 Å, 0 to 2 Fe at 1.89–2.21 Å
Volume 458.8 Å³ per formula unit, formation energy -8896 kJ/mol